Crystal structure (computed, ±0.03 eV/atom)

### SiI4
Space group Pa-3 (No. 205), 40 atoms in the conventional cell
Cell: a = 11.793 Å
Si ×8 at 0.3704 0.6296 0.1296
I ×24 at 0.9937 0.7490 0.4847
I ×8 at 0.7483 0.2483 0.2517
Volume 205.0 Å³ per formula unit, formation energy -0.429 eV/atom
Same arrangement of atoms: SnI4, GeBr4, ZrBr4, HfI4